## Relaxed crystal structure (calculated, ±0.05 eV/atom)

Hg3B
Space group C2/m (No. 12), 16 atoms in the conventional cell
Cell: a = 17.045 Å, b = 4.415 Å, c = 4.408 Å, β = 96.94 °
Hg ×4 at 0.3376 0.0000 0.4250; neighbours 2 B at 2.25 Å, 5 Hg at 3.11–3.22 Å
Hg ×2 at 0.0000 0.0000 0.5000; neighbours 2 B at 2.29 Å, 4 Hg at 3.12 Å
Hg ×4 at 0.1610 0.0000 0.0712; neighbours 2 B at 2.25 Å, 5 Hg at 3.11–3.22 Å
Hg ×2 at 0.5000 0.0000 0.0000; neighbours 4 Hg at 3.12 Å
B ×4 at 0.3644 0.5000 0.4406; neighbours 5 Hg at 2.25–2.29 Å
Volume 82.3 Å³ per formula unit, formation energy 0.453 eV/atom